Relaxed crystal structure (calculated, from a machine-learned potential, ±5 kJ/mol per atom)

### Ta2WMn
Space group Fm-3m (No. 225), 16 atoms in the conventional cell
Cell: a = 6.297 Å
Ta ×8 at 0.7500 0.2500 0.2500; neighbours 4 W at 2.73 Å, 4 Mn at 2.73 Å, 6 Ta at 3.15 Å
Mn ×4 at 0.5000 0.0000 0.5000; neighbours 8 Ta at 2.73 Å, 6 W at 3.15 Å
W ×4 at 0.0000 0.5000 0.0000; neighbours 8 Ta at 2.73 Å, 6 Mn at 3.15 Å
Volume 62.4 Å³ per formula unit, formation energy -39 kJ/mol